Crystal structure (calculated, ±0.03 eV per atom)

MnP3O9
Space group P-1 (No. 2), 26 atoms in the conventional cell
Cell: a = 6.668 Å, b = 6.863 Å, c = 7.114 Å, α = 94.74 °, β = 103.32 °, γ = 92.95 °
Mn ×2 at 0.1026 0.1635 0.8564; neighbours 6 O at 1.87–2.54 Å
P ×2 at 0.2201 0.1350 0.4544; neighbours 4 O at 1.49–1.59 Å
P ×2 at 0.9051 0.3362 0.2024; neighbours 4 O at 1.46–1.60 Å
P ×2 at 0.4636 0.3104 0.2197; neighbours 4 O at 1.45–1.62 Å
O ×2 at 0.8645 0.0553 0.6626; neighbours 1 P at 1.50 Å, 1 Mn at 1.92 Å
O ×2 at 0.2629 0.1300 0.6691; neighbours 1 P at 1.49 Å, 1 Mn at 1.90 Å
O ×2 at 0.9384 0.1822 0.0493; neighbours 1 P at 1.52 Å, 2 Mn at 1.94–2.54 Å
O ×2 at 0.3502 0.1730 0.0463; neighbours 1 P at 1.51 Å, 1 Mn at 1.87 Å
O ×2 at 0.0688 0.3034 0.3975; neighbours 2 P at 1.59 Å
O ×2 at 0.4264 0.2062 0.4062; neighbours 2 P at 1.56–1.62 Å
O ×2 at 0.5734 0.4830 0.7703; neighbours 1 P at 1.45 Å
O ×2 at 0.7002 0.2650 0.2537; neighbours 2 P at 1.56–1.59 Å
O ×2 at 0.0817 0.4560 0.8282; neighbours 1 P at 1.46 Å, 1 Mn at 2.04 Å
Volume 157.4 Å³ per formula unit, formation energy −30.14 eV per formula unit